Crystal structures (computed, ±5 kJ/mol per atom)

### NdErTl2
Space group Fm-3m (No. 225), 16 atoms in the conventional cell
Cell: a = 7.561 Å
Nd ×4 at 0.5000 0.5000 0.5000; neighbours 8 Tl at 3.27 Å, 6 Er at 3.78 Å
Er ×4 at 0.5000 0.0000 0.5000; neighbours 8 Tl at 3.27 Å, 6 Nd at 3.78 Å
Tl ×8 at 0.7500 0.2500 0.2500; neighbours 4 Nd at 3.27 Å, 4 Er at 3.27 Å
Volume 108.1 Å³ per formula unit, formation energy -205 kJ/mol

### NdErZn2
Space group Fm-3m (No. 225), 16 atoms in the conventional cell
Cell: a = 7.154 Å
Nd ×4 at 0.0000 0.5000 0.5000; neighbours 8 Zn at 3.10 Å, 6 Er at 3.58 Å
Er ×4 at 0.5000 0.5000 0.5000; neighbours 8 Zn at 3.10 Å, 6 Nd at 3.58 Å
Zn ×8 at 0.7500 0.2500 0.7500; neighbours 4 Nd at 3.10 Å, 4 Er at 3.10 Å
Volume 91.5 Å³ per formula unit, formation energy -135 kJ/mol

### Er3Ni2
Space group R-3 (No. 148), 45 atoms in the conventional cell
Cell: a = 8.423 Å, c = 15.574 Å
Er ×3 at 0.3333 0.6667 0.1667; neighbours 6 Ni at 2.88 Å, 8 Er at 3.25–3.35 Å
Er ×6 at 0.3333 0.6667 0.3752; neighbours 6 Ni at 2.73–2.92 Å, 10 Er at 3.25–3.78 Å
Er ×18 at 0.9208 0.3506 0.2404; neighbours 5 Ni at 2.80–3.24 Å, 11 Er at 3.35–3.90 Å
Ni ×18 at 0.2716 0.3556 0.2692; neighbours 1 Ni at 2.57 Å, 8 Er at 2.73–3.24 Å
Volume 106.3 Å³ per formula unit, formation energy -175 kJ/mol

### ErNi2
Space group Fd-3m (No. 227), 24 atoms in the conventional cell, origin choice 2
Cell: a = 7.100 Å
Er ×8 at 0.1250 0.6250 0.1250; neighbours 12 Ni at 2.94 Å, 4 Er at 3.07 Å
Ni ×16 at 0.2500 0.2500 0.0000; neighbours 6 Ni at 2.51 Å, 6 Er at 2.94 Å
Volume 44.7 Å³ per formula unit, formation energy -134 kJ/mol

### Er4Ni
Space group Fd-3m (No. 227), 40 atoms in the conventional cell, origin choice 2
Cell: a = 10.478 Å
Er ×32 at 0.7623 0.7623 0.7623; neighbours 1 Ni at 2.49 Å, 12 Er at 3.34–4.07 Å
Ni ×8 at 0.8750 0.8750 0.3750; neighbours 4 Er at 2.49 Å
Volume 143.8 Å³ per formula unit, formation energy 129 kJ/mol

### ErNi
Space group Pnma (No. 62), 8 atoms in the conventional cell
Cell: a = 6.878 Å, b = 4.152 Å, c = 5.370 Å
Er ×4 at 0.3197 0.2500 0.3655; neighbours 7 Ni at 2.83–2.89 Å, 10 Er at 3.53–4.15 Å
Ni ×4 at 0.0363 0.7500 0.3707; neighbours 2 Ni at 2.55 Å, 7 Er at 2.83–2.89 Å
Volume 38.3 Å³ per formula unit, formation energy -87 kJ/mol

### ErNi3
Space group R-3m (No. 166), 36 atoms in the conventional cell
Cell: a = 4.918 Å, c = 24.128 Å
Er ×6 at 0.6667 0.3333 0.1943; neighbours 12 Ni at 2.81–3.05 Å, 4 Er at 3.14–3.35 Å
Er ×3 at 0.6667 0.3333 0.3333; neighbours 18 Ni at 2.84–3.16 Å, 2 Er at 3.35 Å
Ni ×18 at 0.1660 0.3320 0.2510; neighbours 7 Ni at 2.44–2.49 Å, 5 Er at 2.81–3.16 Å
Ni ×3 at 0.3333 0.6667 0.1667; neighbours 6 Ni at 2.49 Å, 6 Er at 2.92 Å
Ni ×6 at 0.0000 0.0000 0.3332; neighbours 9 Ni at 2.44–2.84 Å, 3 Er at 2.84 Å
Volume 56.2 Å³ per formula unit, formation energy -161 kJ/mol

### Er3Ni
Space group Pnma (No. 62), 16 atoms in the conventional cell
Cell: a = 6.809 Å, b = 9.374 Å, c = 6.185 Å
Er ×8 at 0.1795 0.0642 0.8232; neighbours 3 Ni at 2.74–3.31 Å, 11 Er at 3.45–3.89 Å
Er ×4 at 0.0331 0.2500 0.3617; neighbours 3 Ni at 2.70–3.75 Å, 12 Er at 3.48–3.89 Å
Ni ×4 at 0.3899 0.2500 0.5536; neighbours 9 Er at 2.70–3.75 Å
Volume 98.7 Å³ per formula unit, formation energy -95 kJ/mol